Relaxed crystal structure (computed, machine-learned potential, ±0.03 eV/atom)

### Li9Co5Mn2O16
Space group Cm (No. 8), 64 atoms in the conventional cell
Cell: a = 9.540 Å, b = 2.806 Å, c = 20.070 Å, β = 98.41 °
Li ×2 at 0.7559 0.0000 0.0667; neighbours 5 O at 1.96–2.09 Å
Li ×2 at 0.7648 0.5000 0.1990; neighbours 6 O at 1.93–2.35 Å
Li ×2 at 0.7858 0.0000 0.3287; neighbours 5 O at 2.01–2.03 Å
Li ×2 at 0.7522 0.5000 0.4397; neighbours 6 O at 2.01–2.21 Å
Li ×2 at 0.2482 0.5000 0.5631; neighbours 6 O at 1.95–2.13 Å
Li ×2 at 0.2420 0.0000 0.6829; neighbours 6 O at 2.03–2.13 Å
Li ×2 at 0.2359 0.5000 0.8039; neighbours 6 O at 2.04–2.13 Å
Li ×2 at 0.2303 0.0000 0.9197; neighbours 5 O at 2.00–2.10 Å
Li ×2 at 0.0148 0.5000 0.3851; neighbours 6 O at 1.99–2.21 Å
Mn ×2 at 0.4902 0.5000 0.9922; neighbours 6 O at 1.93–2.22 Å, 2 Mn at 2.81 Å
Mn ×2 at 0.0089 0.5000 0.1272; neighbours 6 O at 1.81–2.08 Å, 2 Mn at 2.81 Å
Co ×2 at 0.0271 0.0000 0.2700; neighbours 5 O at 1.75–2.10 Å
Co ×2 at 0.0011 0.0000 0.5026; neighbours 6 O at 1.77–1.97 Å
Co ×2 at 0.9965 0.5000 0.6254; neighbours 6 O at 1.89–1.92 Å
Co ×2 at 0.9889 0.0000 0.7456; neighbours 6 O at 1.90 Å
Co ×2 at 0.9803 0.5000 0.8656; neighbours 6 O at 1.89–1.98 Å
O ×2 at 0.0955 0.5000 0.9560; neighbours 2 Mn at 1.93 Å, 1 Co at 1.98 Å, 2 Li at 2.10 Å
O ×2 at 0.6186 0.5000 0.0937; neighbours 3 Mn at 1.93–2.22 Å, 3 Li at 2.05–2.35 Å
O ×2 at 0.6149 0.0000 0.2099; neighbours 1 Mn at 1.81 Å, 2 Li at 2.04 Å, 2 Co at 2.10 Å
O ×2 at 0.1426 0.0000 0.3461; neighbours 1 Co at 1.75 Å, 5 Li at 2.01–2.09 Å
O ×2 at 0.1157 0.5000 0.4793; neighbours 2 Co at 1.88 Å, 4 Li at 1.95–2.14 Å
O ×2 at 0.1067 0.0000 0.5949; neighbours 3 Co at 1.91–1.97 Å, 3 Li at 2.03–2.11 Å
O ×2 at 0.1000 0.5000 0.7151; neighbours 3 Co at 1.91 Å, 3 Li at 2.04–2.12 Å
O ×2 at 0.0911 0.0000 0.8350; neighbours 3 Co at 1.91 Å, 3 Li at 2.00–2.13 Å
O ×2 at 0.8930 0.0000 0.1494; neighbours 2 Mn at 1.88 Å, 3 Li at 1.96–2.19 Å
O ×2 at 0.8929 0.5000 0.2828; neighbours 4 Li at 1.93–2.21 Å, 2 Co at 1.94 Å
O ×2 at 0.8931 0.0000 0.4228; neighbours 1 Co at 1.77 Å, 5 Li at 2.01–2.04 Å
O ×2 at 0.8938 0.5000 0.5375; neighbours 3 Co at 1.89–1.93 Å, 3 Li at 2.09–2.21 Å
O ×2 at 0.8855 0.0000 0.6570; neighbours 3 Co at 1.90–1.92 Å, 3 Li at 2.08–2.13 Å
O ×2 at 0.3787 0.0000 0.7771; neighbours 3 Co at 1.89–1.92 Å, 3 Li at 2.08–2.13 Å
O ×2 at 0.3654 0.5000 0.8944; neighbours 2 Co at 1.92 Å, 3 Li at 2.02–2.04 Å, 1 Mn at 2.14 Å
O ×2 at 0.8901 0.5000 0.0316; neighbours 3 Mn at 1.93–2.08 Å, 2 Li at 2.09 Å
Volume 265.8 Å³ per formula unit, formation energy -1.837 eV/atom